Relaxed crystal structures (calculated, ±0.7 kcal/mol per atom)

Mn2OF3
Space group Pnma (No. 62), 24 atoms in the conventional cell
Cell: a = 10.236 Å, b = 5.986 Å, c = 5.001 Å
Mn ×4 at 0.0000 0.0000 0.5000
Mn ×4 at 0.7334 0.7500 0.4758
O ×4 at 0.5712 0.2500 0.8344
F ×4 at 0.5850 0.7500 0.7527
F ×8 at 0.6642 0.9924 0.2112
Volume 76.6 Å³ per formula unit, formation energy -362 kcal/mol

Mn3O5F
Space group P-1 (No. 2), 18 atoms in the conventional cell
Cell: a = 4.451 Å, b = 5.309 Å, c = 7.363 Å, α = 85.61 °, β = 88.59 °, γ = 88.76 °
Mn ×2 at 0.4840 0.3234 0.6603
Mn ×1 at 0.5000 0.0000 0.0000
Mn ×2 at 0.9856 0.1532 0.3317
Mn ×1 at 0.0000 0.5000 0.0000
O ×2 at 0.8047 0.1993 0.1060
O ×2 at 0.8067 0.8732 0.4383
O ×2 at 0.6982 0.0407 0.7687
O ×2 at 0.6966 0.3701 0.4354
O ×2 at 0.6905 0.7025 0.1031
F ×2 at 0.7939 0.5441 0.7511
Volume 86.7 Å³ per formula unit, formation energy -408 kcal/mol

Mn6O5F7
Space group P1 (No. 1), 18 atoms in the conventional cell
Cell: a = 4.512 Å, b = 5.565 Å, c = 7.815 Å, α = 87.50 °, β = 89.30 °, γ = 88.57 °
Mn ×1 at 0.4972 0.4963 0.0072
Mn ×1 at 0.5308 0.8045 0.6439
Mn ×1 at 0.5025 0.1735 0.3375
Mn ×1 at 0.9991 0.3459 0.6990
Mn ×1 at 0.9792 0.6691 0.3118
Mn ×1 at 0.0068 0.9948 0.9964
O ×1 at 0.8130 0.7156 0.0937
O ×1 at 0.6948 0.5167 0.7897
O ×1 at 0.7096 0.8948 0.4110
O ×1 at 0.3113 0.4597 0.2328
O ×1 at 0.2006 0.2750 0.9082
F ×1 at 0.7780 0.3721 0.4614
F ×1 at 0.7843 0.0318 0.7724
F ×1 at 0.7372 0.2028 0.1139
F ×1 at 0.2768 0.1465 0.5722
F ×1 at 0.2796 0.7908 0.8811
F ×1 at 0.1647 0.6392 0.5446
F ×1 at 0.2344 0.9708 0.2229
Volume 196.0 Å³ per formula unit, formation energy -998 kcal/mol

Mn12O5F19
Space group P1 (No. 1), 36 atoms in the conventional cell
Cell: a = 4.749 Å, b = 5.752 Å, c = 15.594 Å, α = 90.78 °, β = 91.20 °, γ = 91.97 °
Mn ×1 at 0.0323 0.8090 0.5759
Mn ×1 at 0.9899 0.1444 0.7491
Mn ×1 at 0.9617 0.8342 0.9158
Mn ×1 at 0.9838 0.8214 0.2538
Mn ×1 at 0.9883 0.1558 0.4149
Mn ×1 at 0.0269 0.1684 0.0962
Mn ×1 at 0.4893 0.6375 0.4148
Mn ×1 at 0.5154 0.6810 0.0750
Mn ×1 at 0.5138 0.6647 0.7580
Mn ×1 at 0.5143 0.3392 0.9207
Mn ×1 at 0.4983 0.3493 0.5823
Mn ×1 at 0.4937 0.3613 0.2473
O ×1 at 0.2427 0.1360 0.1907
O ×1 at 0.2965 0.6038 0.5133
O ×1 at 0.7391 0.6277 0.9671
O ×1 at 0.6894 0.5966 0.3087
O ×1 at 0.7534 0.8718 0.8117
F ×1 at 0.2593 0.8921 0.6964
F ×1 at 0.2303 0.8781 0.3631
F ×1 at 0.2083 0.8864 0.0203
F ×1 at 0.2043 0.0971 0.8696
F ×1 at 0.2326 0.1045 0.5253
F ×1 at 0.2646 0.6087 0.8577
F ×1 at 0.2781 0.4137 0.7007
F ×1 at 0.2493 0.3814 0.3511
F ×1 at 0.2725 0.6208 0.1869
F ×1 at 0.2717 0.3756 0.0333
F ×1 at 0.7191 0.3769 0.8040
F ×1 at 0.7441 0.6209 0.6516
F ×1 at 0.7349 0.3878 0.4700
F ×1 at 0.7433 0.4071 0.1438
F ×1 at 0.7611 0.8734 0.4674
F ×1 at 0.7871 0.1130 0.6319
F ×1 at 0.7841 0.1306 0.9915
F ×1 at 0.7826 0.9153 0.1391
F ×1 at 0.7436 0.1145 0.3009
Volume 425.5 Å³ per formula unit, formation energy -2208 kcal/mol

Mn12O7F17
Space group P1 (No. 1), 36 atoms in the conventional cell
Cell: a = 4.713 Å, b = 5.669 Å, c = 15.500 Å, α = 89.55 °, β = 89.56 °, γ = 84.96 °
Mn ×1 at 0.0066 0.8594 0.4167
Mn ×1 at 0.9878 0.1872 0.2364
Mn ×1 at 0.9884 0.8579 0.0792
Mn ×1 at 0.9825 0.8246 0.7577
Mn ×1 at 0.9700 0.1522 0.5811
Mn ×1 at 0.9754 0.1813 0.9104
Mn ×1 at 0.5151 0.6495 0.5852
Mn ×1 at 0.4817 0.6408 0.9303
Mn ×1 at 0.4947 0.6868 0.2589
Mn ×1 at 0.5052 0.3526 0.0799
Mn ×1 at 0.4921 0.3543 0.4195
Mn ×1 at 0.5228 0.3181 0.7455
O ×1 at 0.7606 0.1082 0.1270
O ×1 at 0.7737 0.1239 0.4714
O ×1 at 0.7551 0.1126 0.8016
O ×1 at 0.7315 0.3566 0.6417
O ×1 at 0.7021 0.3983 0.9791
O ×1 at 0.2629 0.6185 0.0319
O ×1 at 0.2663 0.6190 0.3723
F ×1 at 0.7945 0.9002 0.3065
F ×1 at 0.7881 0.8613 0.6378
F ×1 at 0.7724 0.8823 0.9724
F ×1 at 0.7635 0.6137 0.1494
F ×1 at 0.7269 0.3896 0.3166
F ×1 at 0.7493 0.6260 0.4709
F ×1 at 0.7112 0.6062 0.8224
F ×1 at 0.3088 0.3870 0.1914
F ×1 at 0.2721 0.3835 0.5255
F ×1 at 0.2722 0.3777 0.8475
F ×1 at 0.2776 0.5891 0.6980
F ×1 at 0.2265 0.8911 0.1832
F ×1 at 0.2270 0.9006 0.5264
F ×1 at 0.2468 0.1115 0.3553
F ×1 at 0.2264 0.1143 0.0223
F ×1 at 0.2374 0.8685 0.8679
F ×1 at 0.2248 0.0957 0.6810
Volume 412.5 Å³ per formula unit, formation energy -2130 kcal/mol

Mn2OF2
Space group Cc (No. 9), 20 atoms in the conventional cell
Cell: a = 9.143 Å, b = 5.717 Å, c = 5.782 Å, β = 124.16 °
Mn ×4 at 0.1198 0.1906 0.0857
Mn ×4 at 0.9011 0.7399 0.9402
O ×4 at 0.6470 0.6283 0.7574
F ×4 at 0.4890 0.9159 0.2050
F ×4 at 0.8431 0.0929 0.7617
Volume 62.5 Å³ per formula unit, formation energy -293 kcal/mol